## Mixtures of solids and their lowest-energy products at 0 K (computed, machine-learned potential)

PrBr3 + Al: no products of lower energy found

PdS + CeS2: no products of lower energy found


3 SnTe + 2 Sc -> 3 Sn + Sc2Te3   -124 ± 7 kcal/mol
3 PbSe2 + 4 Nd -> 3 Pb + 2 Nd2Se3   -442 ± 11 kcal/mol
EuCl3 + TlCl: no products of lower energy found


14 SnS + 13 Ru = 7 RuS2 + 2 Ru3Sn7   -112 ± 30 kcal/mol
7 CuS + 9 NiS = Cu7S4 + 3 Ni3S4   -13 ± 17 kcal/mol
3 MgF2 + 3 Er = 2 ErF3 + Mg3Er   -14 ± 5 kcal/mol
3 TcI4 + 4 Sm = 3 Tc + 4 SmI3   -519 ± 9 kcal/mol
Gd2Se3 + 2 La = Gd + GdSe + 2 LaSe   -49 ± 6 kcal/mol
SnCl4 + NbCl5: no products of lower energy found
HoF3 + Nb: no products of lower energy found
SnS2 + RuS2: no products of lower energy found


WBr4 + TlBr: no products of lower energy found

Ac2S3 + Cr: no products of lower energy found

Ga2Se3 + Ag2Se = 2 AgGaSe2
Formation energies (eV): Ga2Se3 -3.712; Ag2Se -0.429; AgGaSe2 -2.277.
ΔE = 2×(-2.277) − 1×(-3.712) − 1×(-0.429) ≈ -0.41 ± 0.2 eV

FeF3 + NdF3: no products of lower energy found

Sb2Se3 + 3 Zn = 2 Sb + 3 ZnSe
Formation energies (eV): Sb2Se3 -1.391; Zn 0.000; Sb 0.000; ZnSe -1.846.
ΔE = 2×(0.000) + 3×(-1.846) − 1×(-1.391) − 3×(0.000) ≈ -4.15 ± 0.3 eV

NaF + XeF4: no products of lower energy found

SnS2 + Pb = PbSnS2
Formation energies (eV): SnS2 -1.545; Pb 0.000; PbSnS2 -2.064.
ΔE = 1×(-2.064) − 1×(-1.545) − 1×(0.000) ≈ -0.52 ± 0.14 eV

PbBr2 + WBr4: no products of lower energy found

3 CdF2 + 2 Sc = 3 Cd + 2 ScF3
Formation energies (eV): CdF2 -7.3113; Sc 0.0000; Cd 0.0000; ScF3 -17.1288.
ΔE = 3×(0.0000) + 2×(-17.1288) − 3×(-7.3113) − 2×(0.0000) ≈ -12.32 ± 0.2 eV

K2Te + PdTe = K2PdTe2
Formation energies (eV): K2Te -3.56; PdTe -0.78; K2PdTe2 -4.57.
ΔE = 1×(-4.57) − 1×(-3.56) − 1×(-0.78) = -0.23 ± 0.15 eV


TlI + AlI3 = TlAlI4
Formation energies (kJ/mol): TlI -123.5; AlI3 -302.9; TlAlI4 -458.5.
ΔE = 1×(-458.5) − 1×(-123.5) − 1×(-302.9) ≈ -32 ± 4 kJ/mol

ThCl4 + BeCl2: no products of lower energy found

MnF2 + CoF2: no products of lower energy found

SmF3 + Cs = CsF + SmF2
Formation energies (kJ/mol): SmF3 -1693; Cs 0; CsF -555; SmF2 -1181.
ΔE = 1×(-555) + 1×(-1181) − 1×(-1693) − 1×(0) = -43 ± 10 kJ/mol

2 Ce2O3 + 4 UO3 = U3O8 + Ce4UO10
Formation energies (kJ/mol): Ce2O3 -1810.0; UO3 -1242.6; U3O8 -3633.5; Ce4UO10 -5521.8.
ΔE = 1×(-3633.5) + 1×(-5521.8) − 2×(-1810.0) − 4×(-1242.6) ≈ -565 ± 40 kJ/mol

3 CoF2 + 2 Sc = 3 Co + 2 ScF3
Formation energies (kJ/mol): CoF2 -673.1; Sc 0.0; Co 0.0; ScF3 -1652.7.
ΔE = 3×(0.0) + 2×(-1652.7) − 3×(-673.1) − 2×(0.0) ≈ -1286 ± 20 kJ/mol

KI + Dy: no products of lower energy found

Tb2Te3 + Tm2Te3: no products of lower energy found

LuCl3 + Cu: no products of lower energy found

CdO + CeO2: no products of lower energy found


ErCl3 + ZrCl4: no products of lower energy found
Be3N2 + Sr: no products of lower energy found
PrF3 + Co: no products of lower energy found